Crystal structures (computed, ±0.05 eV per atom)

CaNdCd2
Space group Fm-3m (No. 225), 16 atoms in the conventional cell
Cell: a = 7.591 Å
Ca ×4 at 0.0000 0.5000 0.0000; neighbours 8 Cd at 3.29 Å, 6 Nd at 3.80 Å
Nd ×4 at 0.0000 0.0000 0.0000; neighbours 8 Cd at 3.29 Å, 6 Ca at 3.80 Å
Cd ×8 at 0.7500 0.2500 0.2500; neighbours 4 Ca at 3.29 Å, 4 Nd at 3.29 Å
Volume 109.3 Å³ per formula unit, formation energy -1.36 eV per formula unit
Same arrangement of atoms: KLaAu2, EuAu2Hg, YbCeAu2, MgLuTl2

Li2MnP2O7
Space group P2_1/c (No. 14), 48 atoms in the conventional cell
Cell: a = 5.040 Å, b = 13.304 Å, c = 9.220 Å, β = 121.78 °
Li ×4 at 0.0597 0.8343 0.3932; neighbours 4 O at 1.97–2.07 Å
Li ×4 at 0.4789 0.8238 0.8186; neighbours 4 O at 1.91–2.07 Å
Mn ×4 at 0.3855 0.6374 0.6610; neighbours 6 O at 2.00–2.51 Å
P ×4 at 0.9015 0.0103 0.2006; neighbours 4 O at 1.50–1.62 Å
P ×4 at 0.7697 0.6809 0.0981; neighbours 4 O at 1.52–1.59 Å
O ×4 at 0.0668 0.7945 0.6005; neighbours 1 P at 1.52 Å, 2 Li at 1.97–2.03 Å, 1 Mn at 2.51 Å
O ×4 at 0.7298 0.7430 0.2251; neighbours 1 P at 1.53 Å, 2 Li at 1.98–2.07 Å, 1 Mn at 2.19 Å
O ×4 at 0.2280 0.0408 0.7025; neighbours 1 P at 1.52 Å, 1 Li at 2.07 Å, 1 Mn at 2.11 Å
O ×4 at 0.9988 0.4334 0.3798; neighbours 1 P at 1.50 Å, 1 Mn at 2.00 Å
O ×4 at 0.4770 0.6896 0.9211; neighbours 1 P at 1.52 Å, 2 Li at 2.00–2.02 Å, 1 Mn at 2.30 Å
O ×4 at 0.6930 0.0933 0.0819; neighbours 1 P at 1.52 Å, 1 Li at 1.91 Å, 1 Mn at 2.14 Å
O ×4 at 0.7837 0.5670 0.1552; neighbours 2 P at 1.59–1.62 Å
Volume 131.4 Å³ per formula unit, formation energy -30.79 eV per formula unit

ScAgHg2
Space group P4/mmm (No. 123), 4 atoms in the conventional cell
Cell: a = 4.540 Å, c = 3.856 Å
Sc ×1 at 0.5000 0.5000 0.0000; neighbours 8 Hg at 2.98 Å, 4 Ag at 3.21 Å, 2 Sc at 3.86 Å
Ag ×1 at 0.0000 0.0000 0.0000; neighbours 8 Hg at 2.98 Å, 4 Sc at 3.21 Å
Hg ×2 at 0.0000 0.5000 0.5000; neighbours 4 Sc at 2.98 Å, 4 Ag at 2.98 Å, 4 Hg at 3.21 Å
Volume 79.5 Å³ per formula unit, formation energy -1.12 eV per formula unit
Same arrangement of atoms: FePt2Cu

Li2MnP2O7
Space group P-1 (No. 2), 24 atoms in the conventional cell
Cell: a = 5.244 Å, b = 7.040 Å, c = 7.692 Å, α = 71.01 °, β = 81.48 °, γ = 80.50 °
Li ×2 at 0.1840 0.7651 0.5549; neighbours 4 O at 1.88–2.01 Å
Li ×2 at 0.2511 0.8000 0.9483; neighbours 4 O at 1.91–2.09 Å
Mn ×2 at 0.7445 0.7277 0.2682; neighbours 5 O at 2.09–2.21 Å
P ×2 at 0.7776 0.9312 0.8102; neighbours 4 O at 1.50–1.63 Å
P ×2 at 0.3034 0.4229 0.2847; neighbours 4 O at 1.51–1.63 Å
O ×2 at 0.8637 0.3951 0.8280; neighbours 1 P at 1.51 Å, 1 Li at 1.91 Å, 1 Mn at 2.21 Å
O ×2 at 0.6300 0.7357 0.8345; neighbours 2 P at 1.63 Å, 1 Li at 2.09 Å
O ×2 at 0.4301 0.5352 0.6949; neighbours 1 P at 1.52 Å, 1 Li at 2.01 Å, 1 Mn at 2.12 Å
O ×2 at 0.0573 0.8903 0.7382; neighbours 1 P at 1.50 Å, 2 Li at 1.88–1.91 Å
O ×2 at 0.6293 0.1092 0.6783; neighbours 1 P at 1.51 Å, 1 Li at 1.92 Å, 1 Mn at 2.16 Å
O ×2 at 0.7545 0.9420 0.0052; neighbours 1 P at 1.51 Å, 1 Li at 1.96 Å, 1 Mn at 2.09 Å
O ×2 at 0.8437 0.6841 0.5341; neighbours 1 P at 1.52 Å, 1 Li at 2.00 Å, 1 Mn at 2.10 Å
Volume 131.7 Å³ per formula unit, formation energy -31.09 eV per formula unit

Dy11Mn12C18
Space group I-43m (No. 217), 82 atoms in the conventional cell
Cell: a = 10.125 Å
Dy ×8 at 0.2068 0.7932 0.2068; neighbours 6 C at 2.59–2.63 Å, 9 Mn at 3.09–3.22 Å, 7 Dy at 3.63–3.66 Å
Dy ×2 at 0.5000 0.5000 0.5000; neighbours 12 Mn at 2.89 Å, 4 Dy at 3.63 Å
Dy ×12 at 0.0000 0.2500 0.5000; neighbours 8 C at 2.47–2.62 Å, 8 Mn at 3.07–4.18 Å, 8 Dy at 3.58–3.66 Å
Mn ×24 at 0.7372 0.0787 0.9213; neighbours 3 C at 1.88–2.05 Å, 3 Mn at 2.25–2.64 Å, 8 Dy at 2.89–4.18 Å
C ×12 at 0.0000 0.4322 0.0000; neighbours 1 C at 1.37 Å, 2 Mn at 2.05 Å, 4 Dy at 2.62 Å
C ×24 at 0.9619 0.2595 0.7405; neighbours 2 Mn at 1.88 Å, 4 Dy at 2.47–2.63 Å
Volume 518.9 Å³ per formula unit, formation energy -15.00 eV per formula unit
Same arrangement of atoms: Sm11Fe12C18

CsBC3NO2F9
Space group P-1 (No. 2), 34 atoms in the conventional cell
Cell: a = 6.289 Å, b = 7.694 Å, c = 9.499 Å, α = 92.35 °, β = 96.30 °, γ = 91.90 °
Cs ×2 at 0.9917 0.2629 0.8011; neighbours 4 O at 3.07–3.47 Å, 10 F at 3.08–3.70 Å
B ×2 at 0.6066 0.2384 0.2588; neighbours 1 N at 1.59 Å, 3 C at 1.63 Å
C ×2 at 0.2681 0.6821 0.5926; neighbours 3 F at 1.35 Å, 1 B at 1.63 Å
C ×2 at 0.5871 0.6395 0.8015; neighbours 3 F at 1.35 Å, 1 B at 1.63 Å
C ×2 at 0.4843 0.9600 0.7249; neighbours 3 F at 1.35 Å, 1 B at 1.63 Å
N ×2 at 0.2230 0.7644 0.8535; neighbours 2 O at 1.23 Å, 1 B at 1.59 Å
O ×2 at 0.1347 0.8995 0.8822; neighbours 1 N at 1.23 Å, 2 Cs at 3.07–3.47 Å
O ×2 at 0.1818 0.6272 0.9096; neighbours 1 N at 1.23 Å, 2 Cs at 3.10–3.16 Å
F ×2 at 0.0944 0.7726 0.5481; neighbours 1 C at 1.35 Å, 1 Cs at 3.30 Å
F ×2 at 0.3916 0.6804 0.4856; neighbours 1 C at 1.35 Å, 1 Cs at 3.48 Å
F ×2 at 0.6502 0.9665 0.6465; neighbours 1 C at 1.35 Å, 1 Cs at 3.27 Å
F ×2 at 0.5573 0.0419 0.8509; neighbours 1 C at 1.36 Å, 1 Cs at 3.26 Å
F ×2 at 0.4675 0.5309 0.1918; neighbours 1 C at 1.35 Å, 2 Cs at 3.35–3.70 Å
F ×2 at 0.3317 0.3070 0.0652; neighbours 1 C at 1.35 Å, 1 Cs at 3.11 Å
F ×2 at 0.7534 0.6433 0.7232; neighbours 1 C at 1.35 Å, 1 Cs at 3.40 Å
F ×2 at 0.8056 0.4838 0.3992; neighbours 1 C at 1.35 Å, 1 Cs at 3.12 Å
F ×2 at 0.6624 0.9352 0.3375; neighbours 1 C at 1.35 Å, 1 Cs at 3.08 Å
Volume 228.1 Å³ per formula unit, formation energy -26.86 eV per formula unit